## Crystal structures of Cu2Ti4O (calculated, ±5 kJ/mol)

A) F-43m, 93.8 Å³ per formula unit, energy above the lowest 95.8 kJ/mol; a = 11.448 Å
   Ti (0.500, 0.500, 0.320): 2 O at 2.12 Å, 4 Cu at 2.68–3.02 Å, 6 Ti at 2.92–3.02 Å
   Ti (0.750, 0.750, 0.434): 2 O at 2.14 Å, 6 Ti at 2.70–2.97 Å, 4 Cu at 2.97 Å
   Ti (0.917, 0.917, 0.083): 3 Cu at 2.56 Å, 9 Ti at 2.70–3.02 Å
   Cu (0.630, 0.630, 0.870): 3 Cu at 2.42 Å, 9 Ti at 2.56–3.02 Å
   Cu (0.835, 0.835, 0.665): 6 Cu at 2.42–2.75 Å, 6 Ti at 2.68–2.98 Å
   O (0.625, 0.625, 0.375): 6 Ti at 2.12–2.14 Å
B) Fd-3m, 92.7 Å³ per formula unit, energy above the lowest 0.0 kJ/mol; a = 11.403 Å; origin choice 2
   Ti (0.875, 0.195, 0.375): 2 O at 2.11 Å, 4 Cu at 2.69–3.01 Å, 6 Ti at 2.91–3.00 Å
   Ti (0.000, 0.750, 0.250): 6 Cu at 2.47 Å, 6 Ti at 3.00 Å
   Cu (0.958, 0.792, 0.458): 9 Ti at 2.47–3.01 Å, 3 Cu at 2.69 Å
   O (0.750, 0.750, 0.000): 6 Ti at 2.11 Å

---

## Crystal structures of Cu2V2O7 (±1.7 kcal/mol)

1) C2/c, 124.3 Å³ per formula unit, relative energy 17.1 kcal/mol
   V: 5 O at 1.66–1.99 Å
   Cu: 4 O at 1.89–1.95 Å
   O: 1 to 2 V at 1.66–1.99 Å, 0 to 2 Cu at 1.89–1.95 Å
2) C2/c, 146.1 Å³ per formula unit, relative energy 0.1 kcal/mol
   V: 4 O at 1.65–1.78 Å
   Cu: 5 O at 1.92–2.26 Å
   O: 1 to 2 V at 1.65–1.78 Å, 0 to 2 Cu at 1.92–2.26 Å
3) Fdd2, 139.9 Å³ per formula unit, relative energy 1.4 kcal/mol
   V: 4 O at 1.66–1.76 Å
   Cu: 4 O at 1.91–1.94 Å
   O: 1 to 2 V at 1.66–1.76 Å, 0 to 2 Cu at 1.91–1.94 Å
4) P-1, 133.0 Å³ per formula unit, relative energy 0.0 kcal/mol
   V: 4 O at 1.65–1.83 Å
   Cu: 5 O at 1.90–2.41 Å
   O: 1 to 2 V at 1.65–1.83 Å, 1 to 2 Cu at 1.90–2.41 Å

---

## Crystal structures of Cu2VHO5 (±7 meV/atom)

1) P2_12_12_1, 95.9 Å³ per formula unit, relative energy 0 meV/atom
   V: 4 O at 1.66–1.78 Å
   Cu: 5 to 6 O at 1.88–2.45 Å
   H: 1 O at 0.97 Å
   O: 0 to 1 V at 1.66–1.78 Å, 1 to 3 Cu at 1.88–2.45 Å, 0 to 1 H at 0.97 Å

2) P2_1/c, 95.9 Å³ per formula unit, relative energy 0 meV/atom
   V: 4 O at 1.66–1.77 Å
   Cu: 5 to 6 O at 1.87–2.45 Å
   H: 1 O at 0.97 Å
   O: 0 to 1 V at 1.66–1.77 Å, 1 to 3 Cu at 1.87–2.45 Å, 0 to 1 H at 0.97 Å

---

## Crystal structures of Cu2WS4 (±5 kJ/mol)

a) I-42m, 146.7 Å³ per formula unit, relative energy 0.0 kJ/mol; a = 5.423 Å, c = 9.974 Å
   Cu (0.500, 0.000, 0.000): 4 S at 2.32 Å, 2 W at 2.71 Å
   W (0.000, 0.000, 0.500): 4 S at 2.23 Å, 4 Cu at 2.71 Å
   S (0.236, 0.764, 0.630): 1 W at 2.23 Å, 2 Cu at 2.32 Å

b) P-42m, 150.8 Å³ per formula unit, relative energy 4.6 kJ/mol; a = 5.408 Å, c = 5.155 Å
   Cu (0.500, 0.000, 0.500): 4 S at 2.32 Å, 2 W at 2.70 Å
   W (0.500, 0.500, 0.500): 4 S at 2.23 Å, 4 Cu at 2.70 Å
   S (0.737, 0.263, 0.753): 1 W at 2.23 Å, 2 Cu at 2.32 Å

---

## Crystal structures of Cu2ZrO12F8 (±15 kJ/mol)

A) C2/c, 338.3 Å³ per formula unit, energy above the lowest 0.0 kJ/mol
   Zr: 6 F at 1.96–2.07 Å
   Cu: 2 O at 1.86–2.12 Å, 3 F at 1.90–2.06 Å
   O: 0 to 1 F at 1.47 Å, 0 to 1 Cu at 1.86–2.12 Å, 0 to 2 O at 1.21–1.29 Å
   F: 0 to 1 Cu at 1.90–2.06 Å, 0 to 1 Zr at 1.96–2.07 Å, 0 to 1 O at 1.47 Å
B) P1, 396.2 Å³ per formula unit, energy above the lowest 89.5 kJ/mol
   Zr: 6 F at 1.93–2.07 Å
   Cu: 2 O at 1.74–1.81 Å, 3 F at 1.89–2.31 Å
   O: 0 to 1 Cu at 1.74–1.81 Å, 0 to 1 F at 1.42 Å, 0 to 1 O at 1.21 Å
   F: 0 to 1 Cu at 1.89–2.31 Å, 0 to 1 Zr at 1.93–2.07 Å, 0 to 1 O at 1.42 Å

---

## Crystal structures of Cu3Al (±0.6 kcal/mol)

a) Fm-3m, 49.0 Å³ per formula unit, relative energy 1.4 kcal/mol; a = 5.809 Å
   Al (0.000, 0.500, 0.000): 14 Cu at 2.52–2.90 Å
   Cu (0.000, 0.000, 0.000): 8 Cu at 2.52 Å, 6 Al at 2.90 Å
   Cu (0.750, 0.250, 0.750): 10 Cu at 2.52–2.90 Å, 4 Al at 2.52 Å

b) Pmmn, 48.9 Å³ per formula unit, relative energy 0.0 kcal/mol; a = 4.215 Å, b = 5.170 Å, c = 4.489 Å; origin choice 2
   Al (0.750, 0.750, 0.667): 12 Cu at 2.58–2.60 Å
   Cu (0.750, 0.250, 0.668): 8 Cu at 2.58–2.60 Å, 4 Al at 2.58 Å
   Cu (0.750, 0.001, 0.165): 8 Cu at 2.58–2.60 Å, 4 Al at 2.58–2.60 Å

c) Pm-3m, 49.0 Å³ per formula unit, relative energy 1.0 kcal/mol; a = 3.660 Å
   Al (0.500, 0.500, 0.500): 12 Cu at 2.59 Å
   Cu (0.000, 0.000, 0.500): 4 Al at 2.59 Å, 8 Cu at 2.59 Å

d) P6_3/mmc, 49.0 Å³ per formula unit, relative energy 0.4 kcal/mol; a = 5.179 Å, c = 4.214 Å
   Al (0.667, 0.333, 0.250): 12 Cu at 2.59 Å
   Cu (0.331, 0.166, 0.750): 8 Cu at 2.57–2.61 Å, 4 Al at 2.59 Å